Crystal structures (calculated, ±0.7 kcal/mol per atom)

Cs2TeI6
Space group Fm-3m (No. 225), 36 atoms in the conventional cell
Cell: a = 11.570 Å
Cs ×8 at 0.7500 0.7500 0.7500; neighbours 12 I at 4.09 Å
Te ×4 at 0.0000 0.5000 0.0000; neighbours 6 I at 2.92 Å
I ×24 at 0.0000 0.7524 0.0000; neighbours 1 Te at 2.92 Å, 4 Cs at 4.09 Å
Volume 387.2 Å³ per formula unit, formation energy -191 kcal/mol
Same arrangement of atoms: Mg2OsH6, Rb2PbCl6, K2SnBr6, Cs2TeBr6

Cs2TiI6
Space group Fm-3m (No. 225), 36 atoms in the conventional cell
Cell: a = 11.324 Å
Cs ×8 at 0.7500 0.7500 0.7500; neighbours 12 I at 4.00 Å
Ti ×4 at 0.0000 0.0000 0.5000; neighbours 6 I at 2.75 Å
I ×24 at 0.7425 0.0000 0.0000; neighbours 1 Ti at 2.75 Å, 4 Cs at 4.00 Å
Volume 363.1 Å³ per formula unit, formation energy -270 kcal/mol
Same arrangement of atoms: K2SnF6, K2SnBr6, Mg2FeH6, Rb2TiCl6

Crystal structures (±0.03 eV/atom)

### Cs3TlI6
Space group Fm-3m (No. 225), 40 atoms in the conventional cell
Cell: a = 12.807 Å
Cs ×8 at 0.7500 0.7500 0.7500
Cs ×4 at 0.0000 0.0000 0.5000
Tl ×4 at 0.0000 0.0000 0.0000
I ×24 at 0.7281 0.0000 0.5000
Volume 525.1 Å³ per formula unit, formation energy -1.101 eV/atom
Same arrangement of atoms: Cs3YCl6, Rb3ScI6, K3TaI6, K3AlI6

---

### CsTlI3
Space group Fm-3m (No. 225), 40 atoms in the conventional cell
Cell: a = 12.185 Å
Cs ×8 at 0.2500 0.7500 0.2500
Tl ×4 at 0.0000 0.0000 0.5000
Tl ×4 at 0.0000 0.5000 0.5000
I ×24 at 0.2424 0.0000 0.0000
Volume 226.1 Å³ per formula unit, formation energy -0.944 eV/atom
Same arrangement of atoms: RbInCl3, RbInI3, KTlI3, RbTlF3

---

### CsTlI4
Space group P2_1/c (No. 14), 24 atoms in the conventional cell
Cell: a = 7.185 Å, b = 18.433 Å, c = 8.363 Å, β = 105.20 °
Cs ×4 at 0.6862 0.3681 0.2913
Tl ×4 at 0.6871 0.6275 0.2946
I ×4 at 0.8516 0.7371 0.8548
I ×4 at 0.7752 0.9557 0.5513
I ×4 at 0.2922 0.6558 0.2067
I ×4 at 0.7775 0.5464 0.5842
Volume 267.2 Å³ per formula unit, formation energy -0.854 eV/atom

---

### CsTmI3
Space group Pnma (No. 62), 20 atoms in the conventional cell
Cell: a = 8.737 Å, b = 12.199 Å, c = 8.368 Å
Cs ×4 at 0.4293 0.2500 0.0239
Tm ×4 at 0.0000 0.0000 0.0000
I ×8 at 0.1994 0.0356 0.3046
I ×4 at 0.5021 0.2500 0.5725
Volume 223.0 Å³ per formula unit, formation energy -1.706 eV/atom

---

### CsVI3
Space group P6_3/mmc (No. 194), 10 atoms in the conventional cell
Cell: a = 8.036 Å, c = 6.719 Å
Cs ×2 at 0.6667 0.3333 0.7500
V ×2 at 0.0000 0.0000 0.5000
I ×6 at 0.6720 0.8360 0.7500
Volume 187.9 Å³ per formula unit, formation energy -1.199 eV/atom
Same arrangement of atoms: TlCoCl3, CsFeCl3

---

### Cs2ZnI4
Space group Pna2_1 (No. 33), 84 atoms in the conventional cell
Cell: a = 32.171 Å, b = 14.208 Å, c = 8.180 Å
Cs ×4 at 0.9915 0.1634 0.7493
Cs ×4 at 0.6583 0.1648 0.7424
Cs ×4 at 0.3250 0.1633 0.7495
Cs ×4 at 0.8765 0.9001 0.7466
Cs ×4 at 0.5430 0.9041 0.7543
Cs ×4 at 0.2099 0.8976 0.7418
Zn ×4 at 0.7452 0.9229 0.7469
Zn ×4 at 0.4119 0.9217 0.7516
Zn ×4 at 0.0786 0.9215 0.7419
I ×4 at 0.9982 0.8962 0.7342
I ×4 at 0.6649 0.8974 0.7484
I ×4 at 0.3316 0.8958 0.7551
I ×4 at 0.7711 0.0963 0.7232
I ×4 at 0.4378 0.0955 0.7615
I ×4 at 0.1044 0.0952 0.7614
I ×4 at 0.7757 0.8336 0.4976
I ×4 at 0.4431 0.8493 0.4879
I ×4 at 0.1120 0.8543 0.4772
I ×4 at 0.2223 0.1428 0.5143
I ×4 at 0.5560 0.1600 0.5058
I ×4 at 0.8916 0.1649 0.4950
Volume 311.6 Å³ per formula unit, formation energy -1.393 eV/atom

---

### Cs3ZnI5
Space group Pnma (No. 62), 36 atoms in the conventional cell
Cell: a = 9.800 Å, b = 11.523 Å, c = 14.468 Å
Cs ×8 at 0.5815 0.9867 0.6721
Cs ×4 at 0.5832 0.7500 0.9522
Zn ×4 at 0.6864 0.7500 0.3931
I ×4 at 0.6341 0.7500 0.2166
I ×4 at 0.9624 0.7500 0.0085
I ×4 at 0.8281 0.7500 0.7376
I ×8 at 0.8103 0.9420 0.4363
Volume 408.5 Å³ per formula unit, formation energy -1.491 eV/atom

---

### CsZr6I14
Space group Cmce (No. 64), 84 atoms in the conventional cell
Cell: a = 15.865 Å, b = 14.120 Å, c = 12.946 Å
Cs ×4 at 0.0000 0.0000 0.0000
Zr ×16 at 0.6135 0.9294 0.1150
Zr ×8 at 0.5000 0.1159 0.0856
I ×16 at 0.8765 0.9112 0.7474
I ×16 at 0.3762 0.2430 0.9969
I ×8 at 0.2500 0.1584 0.7500
I ×8 at 0.5000 0.3356 0.2389
I ×8 at 0.7562 0.0000 0.0000
Volume 725.0 Å³ per formula unit, formation energy -1.072 eV/atom